## Crystal structures (calculated, machine-learned potential, ±0.7 kcal/mol per atom)

Ba4Zn3Sm4PtO15
Space group P6_3mc (No. 186), 54 atoms in the conventional cell
Cell: a = 11.608 Å, c = 6.703 Å
Ba ×6 at 0.1721 0.8279 0.6568; neighbours 10 O at 2.73–3.27 Å
Ba ×2 at 0.6667 0.3333 0.8378; neighbours 12 O at 2.72–3.19 Å
Sm ×2 at 0.0000 0.0000 0.8305; neighbours 6 O at 2.29–2.44 Å
Sm ×6 at 0.4775 0.9550 0.0023; neighbours 8 O at 2.28–2.62 Å
Zn ×6 at 0.8285 0.1715 0.6722; neighbours 4 O at 1.92–2.02 Å
Pt ×2 at 0.6667 0.3333 0.3158; neighbours 6 O at 2.00–2.02 Å
O ×6 at 0.9171 0.0829 0.5649; neighbours 1 Zn at 1.92 Å, 2 Sm at 2.29–2.44 Å, 3 Ba at 3.06–3.27 Å
O ×12 at 0.6611 0.0565 0.8023; neighbours 1 Zn at 1.93 Å, 2 Sm at 2.28–2.54 Å, 3 Ba at 2.80–3.19 Å
O ×6 at 0.7491 0.2509 0.4880; neighbours 1 Zn at 2.02 Å, 1 Pt at 2.02 Å, 2 Sm at 2.52 Å, 2 Ba at 2.73–2.87 Å
O ×6 at 0.4172 0.5828 0.6556; neighbours 1 Pt at 2.00 Å, 2 Sm at 2.35–2.62 Å, 3 Ba at 2.72–2.81 Å
Volume 391.1 Å³ per formula unit, formation energy -1751 kcal/mol
Same arrangement of atoms: Ba4Zn3Eu4PtO15, Ba4Zn3Nd4PtO15

---

Sr3Ca5Mn8O24
Space group P4/mmm (No. 123), 40 atoms in the conventional cell
Cell: a = 7.498 Å, c = 7.494 Å
Sr ×1 at 0.0000 0.0000 0.0000; neighbours 12 O at 2.68 Å
Sr ×2 at 0.5000 0.0000 0.0000; neighbours 12 O at 2.65–2.69 Å
Ca ×1 at 0.0000 0.0000 0.5000; neighbours 12 O at 2.62–2.66 Å
Ca ×2 at 0.5000 0.0000 0.5000; neighbours 12 O at 2.61–2.65 Å
Ca ×1 at 0.5000 0.5000 0.0000; neighbours 12 O at 2.62–2.66 Å
Ca ×1 at 0.5000 0.5000 0.5000; neighbours 12 O at 2.61–2.64 Å
Mn ×8 at 0.7492 0.7492 0.7477; neighbours 6 O at 1.86–1.89 Å
O ×8 at 0.0000 0.7493 0.7438; neighbours 2 Mn at 1.88 Å, 2 Ca at 2.61 Å, 2 Sr at 2.68 Å
O ×8 at 0.5000 0.7476 0.7458; neighbours 2 Mn at 1.87 Å, 3 Ca at 2.61–2.66 Å, 1 Sr at 2.69 Å
O ×4 at 0.7470 0.7470 0.0000; neighbours 2 Mn at 1.89 Å, 1 Ca at 2.62 Å, 3 Sr at 2.65–2.68 Å
O ×4 at 0.7489 0.7489 0.5000; neighbours 2 Mn at 1.86 Å, 4 Ca at 2.64–2.66 Å
Volume 421.3 Å³ per formula unit, formation energy -2300 kcal/mol

---

Li3CrP8O24
Space group C2 (No. 5), 72 atoms in the conventional cell
Cell: a = 11.500 Å, b = 8.174 Å, c = 9.837 Å, β = 116.97 °
Li ×2 at 0.5000 0.5477 0.5000; neighbours 6 O at 1.96–2.22 Å
Li ×4 at 0.7512 0.7485 0.7622; neighbours 6 O at 1.86–2.33 Å
Cr ×2 at 0.5000 0.4428 0.0000; neighbours 6 O at 1.96–2.00 Å
P ×4 at 0.4976 0.7592 0.2202; neighbours 4 O at 1.47–1.63 Å
P ×4 at 0.6793 0.9919 0.4250; neighbours 4 O at 1.48–1.55 Å
P ×4 at 0.2956 0.0082 0.0419; neighbours 4 O at 1.45–1.59 Å
P ×4 at 0.0255 0.7445 0.7388; neighbours 4 O at 1.45–1.62 Å
O ×4 at 0.1891 0.9209 0.0628; neighbours 1 P at 1.51 Å, 1 Cr at 1.98 Å, 1 Li at 2.09 Å
O ×4 at 0.0469 0.8807 0.6589; neighbours 1 P at 1.45 Å, 1 Li at 1.96 Å
O ×4 at 0.9395 0.6059 0.6165; neighbours 2 P at 1.55–1.62 Å
O ×4 at 0.5265 0.6143 0.1504; neighbours 1 P at 1.48 Å, 1 Cr at 1.96 Å
O ×4 at 0.9610 0.7699 0.8413; neighbours 1 P at 1.51 Å, 1 Cr at 2.00 Å, 1 Li at 2.18 Å
O ×4 at 0.8634 0.3549 0.6977; neighbours 2 P at 1.55–1.63 Å
O ×4 at 0.0853 0.3845 0.9128; neighbours 2 P at 1.59 Å
O ×4 at 0.7325 0.0775 0.1059; neighbours 1 P at 1.45 Å, 1 Li at 1.86 Å
O ×4 at 0.3443 0.1429 0.1732; neighbours 2 P at 1.58 Å
O ×4 at 0.5559 0.7480 0.6697; neighbours 1 P at 1.47 Å, 2 Li at 2.00–2.22 Å
O ×4 at 0.6999 0.5765 0.5543; neighbours 1 P at 1.48 Å, 2 Li at 2.12–2.33 Å
O ×4 at 0.7196 0.9264 0.5863; neighbours 1 P at 1.53 Å, 1 Li at 2.16 Å
Volume 412.1 Å³ per formula unit, formation energy -1910 kcal/mol

---

## Crystal structure (±0.05 eV/atom)

Ho2Cr2Co15
Space group P6_3/mmc (No. 194), 38 atoms in the conventional cell
Cell: a = 8.289 Å, c = 8.080 Å
Ho ×2 at 0.0000 0.0000 0.7500; neighbours 18 Co at 2.90–3.22 Å, 5 Ho at 4.04–4.79 Å
Ho ×2 at 0.3333 0.6667 0.2500; neighbours 18 Co at 2.96–3.13 Å, 2 Cr at 2.99 Å, 3 Ho at 4.79 Å
Cr ×4 at 0.3333 0.6667 0.8798; neighbours 1 Cr at 2.10 Å, 12 Co at 2.58–2.67 Å, 1 Ho at 2.99 Å
Co ×6 at 0.5000 0.5000 0.0000; neighbours 8 Co at 2.40 Å, 2 Cr at 2.58 Å, 2 Ho at 3.13 Å
Co ×12 at 0.3283 0.3675 0.7500; neighbours 9 Co at 2.40–3.37 Å, 2 Cr at 2.67 Å, 2 Ho at 2.90–2.96 Å
Co ×12 at 0.1659 0.8341 0.0190; neighbours 8 Co at 2.40–2.51 Å, 1 Cr at 2.65 Å, 3 Ho at 3.03–3.22 Å
Volume 240.4 Å³ per formula unit, formation energy -0.051 eV/atom